Crystal structure (computed, from a machine-learned potential, ±0.03 eV per atom)

MgMn5FeO12
Space group Cm (No. 8), 38 atoms in the conventional cell
Cell: a = 4.979 Å, b = 8.584 Å, c = 9.489 Å, β = 100.50 °
Mg ×2 at 0.0988 0.5000 0.7564
Mn ×4 at 0.0037 0.1671 0.4929
Mn ×4 at 0.9950 0.6671 0.0092
Mn ×2 at 0.9958 0.5000 0.4699
Fe ×2 at 0.5054 0.5000 0.0362
O ×4 at 0.2836 0.6635 0.9011
O ×4 at 0.7121 0.6778 0.1145
O ×4 at 0.8822 0.3431 0.5955
O ×4 at 0.1396 0.3277 0.3869
O ×2 at 0.6217 0.5000 0.3857
O ×2 at 0.8163 0.5000 0.8967
O ×2 at 0.1698 0.5000 0.1167
O ×2 at 0.3531 0.5000 0.5958
Volume 199.4 Å³ per formula unit, formation energy -36.14 eV per formula unit